Crystal structures (calculated, ±0.03 eV/atom)

### LiMg14SbO16
Space group Pmm2 (No. 25), 32 atoms in the conventional cell
Cell: a = 8.446 Å, b = 8.451 Å, c = 4.305 Å
Li ×1 at 0.5000 0.5000 0.9992; neighbours 6 O at 2.05–2.20 Å
Mg ×1 at 0.0000 0.5000 0.9947; neighbours 6 O at 2.03–2.15 Å
Mg ×1 at 0.0000 0.0000 0.9981; neighbours 6 O at 2.01–2.17 Å
Mg ×2 at 0.5000 0.7322 0.5041; neighbours 6 O at 1.96–2.29 Å
Mg ×2 at 0.0000 0.7469 0.4950; neighbours 6 O at 2.09–2.15 Å
Mg ×2 at 0.7455 0.5000 0.4945; neighbours 6 O at 2.07–2.16 Å
Mg ×2 at 0.7596 0.0000 0.5041; neighbours 6 O at 2.03–2.22 Å
Mg ×4 at 0.7525 0.7386 0.9958; neighbours 6 O at 2.02–2.21 Å
Sb ×1 at 0.5000 0.0000 0.0322; neighbours 6 O at 1.91–2.40 Å
O ×2 at 0.7599 0.5000 0.9946; neighbours 5 Mg at 2.02–2.16 Å, 1 Li at 2.20 Å
O ×2 at 0.7615 0.0000 0.9920; neighbours 5 Mg at 2.01–2.21 Å, 1 Sb at 2.22 Å
O ×4 at 0.7486 0.7526 0.4941; neighbours 6 Mg at 2.09–2.16 Å
O ×1 at 0.5000 0.5000 0.4940; neighbours 4 Mg at 1.96–2.07 Å, 2 Li at 2.13–2.17 Å
O ×1 at 0.5000 0.0000 0.5893; neighbours 2 Sb at 1.91–2.40 Å, 4 Mg at 2.22–2.29 Å
O ×1 at 0.0000 0.5000 0.4949; neighbours 6 Mg at 2.09–2.15 Å
O ×1 at 0.0000 0.0000 0.4951; neighbours 6 Mg at 2.03–2.17 Å
O ×2 at 0.5000 0.7427 0.9921; neighbours 1 Li at 2.05 Å, 4 Mg at 2.10–2.21 Å, 1 Sb at 2.18 Å
O ×2 at 0.0000 0.7510 0.9950; neighbours 6 Mg at 2.09–2.15 Å
Volume 307.3 Å³ per formula unit, formation energy -2.865 eV/atom

### LiMg6SbO8
Space group Pmm2 (No. 25), 16 atoms in the conventional cell
Cell: a = 4.211 Å, b = 8.505 Å, c = 4.525 Å
Li ×1 at 0.0000 0.5000 0.9966; neighbours 6 O at 2.10–2.36 Å
Mg ×1 at 0.5000 0.5000 0.5080; neighbours 6 O at 2.11–2.31 Å
Mg ×1 at 0.5000 0.0000 0.4836; neighbours 6 O at 2.06–2.47 Å
Mg ×2 at 0.5000 0.2729 0.0012; neighbours 6 O at 1.93–2.37 Å
Mg ×2 at 0.0000 0.2680 0.4906; neighbours 6 O at 1.98–2.41 Å
Sb ×1 at 0.0000 0.0000 0.9717; neighbours 5 O at 1.94–2.17 Å
O ×2 at 0.0000 0.2532 0.0229; neighbours 1 Li at 2.10 Å, 4 Mg at 2.11–2.41 Å, 1 Sb at 2.17 Å
O ×2 at 0.5000 0.2446 0.5217; neighbours 6 Mg at 2.09–2.37 Å
O ×1 at 0.5000 0.5000 0.0181; neighbours 4 Mg at 1.93–2.31 Å, 2 Li at 2.11 Å
O ×1 at 0.5000 0.0000 0.0292; neighbours 4 Mg at 2.06–2.47 Å, 2 Sb at 2.12 Å
O ×1 at 0.0000 0.5000 0.5190; neighbours 4 Mg at 1.98–2.11 Å, 2 Li at 2.16–2.36 Å
O ×1 at 0.0000 0.0000 0.4002; neighbours 1 Sb at 1.94 Å, 4 Mg at 2.14–2.32 Å
Volume 162.1 Å³ per formula unit, formation energy -2.603 eV/atom

### LiMg6ScSi8O24
Space group Pc (No. 7), 80 atoms in the conventional cell
Cell: a = 8.085 Å, b = 12.918 Å, c = 8.907 Å, β = 93.23 °
Li ×2 at 0.7229 0.9479 0.6336; neighbours 5 O at 1.89–2.31 Å
Mg ×2 at 0.4220 0.2843 0.7263; neighbours 5 O at 1.96–2.16 Å
Mg ×2 at 0.2399 0.6188 0.9808; neighbours 4 O at 1.91–2.00 Å
Mg ×2 at 0.1944 0.8466 0.8874; neighbours 5 O at 1.89–2.15 Å
Mg ×2 at 0.3904 0.5091 0.7329; neighbours 5 O at 1.96–2.21 Å
Mg ×2 at 0.7549 0.3507 0.8512; neighbours 5 O at 1.95–2.10 Å
Mg ×2 at 0.9856 0.5428 0.5627; neighbours 4 O at 1.92–2.07 Å
Sc ×2 at 0.5127 0.2214 0.3348; neighbours 6 O at 2.04–2.31 Å
Si ×2 at 0.9013 0.3140 0.4980; neighbours 4 O at 1.61–1.67 Å
Si ×2 at 0.1008 0.6991 0.3091; neighbours 5 O at 1.61–1.85 Å
Si ×2 at 0.4044 0.0173 0.5627; neighbours 4 O at 1.58–1.64 Å
Si ×2 at 0.6152 0.4422 0.5254; neighbours 4 O at 1.59–1.70 Å
Si ×2 at 0.3020 0.3092 0.1076; neighbours 4 O at 1.61–1.65 Å
Si ×2 at 0.8630 0.0746 0.4159; neighbours 5 O at 1.62–1.89 Å
Si ×2 at 0.5991 0.1064 0.8641; neighbours 4 O at 1.58–1.67 Å
Si ×2 at 0.0620 0.0606 0.7097; neighbours 4 O at 1.59–1.65 Å
O ×2 at 0.8914 0.0598 0.6028; neighbours 2 Si at 1.63–1.68 Å, 1 Li at 2.02 Å
O ×2 at 0.1960 0.5894 0.6593; neighbours 1 Si at 1.65 Å, 2 Mg at 1.96 Å
O ×2 at 0.9153 0.6815 0.1799; neighbours 2 Si at 1.62–1.85 Å, 1 Mg at 2.10 Å
O ×2 at 0.0327 0.0329 0.3309; neighbours 2 Si at 1.65–1.69 Å, 1 Mg at 2.08 Å
O ×2 at 0.7698 0.9522 0.4102; neighbours 2 Si at 1.61–1.75 Å, 1 Li at 2.05 Å
O ×2 at 0.0091 0.4090 0.4381; neighbours 1 Si at 1.61 Å, 2 Mg at 1.92–2.07 Å
O ×2 at 0.6164 0.7729 0.3387; neighbours 1 Si at 1.58 Å, 2 Mg at 1.95 Å
O ×2 at 0.4329 0.4687 0.4496; neighbours 1 Si at 1.62 Å, 2 Mg at 1.96 Å
O ×2 at 0.7190 0.1308 0.3125; neighbours 1 Si at 1.62 Å, 1 Li at 1.89 Å, 1 Sc at 2.06 Å
O ×2 at 0.2864 0.7118 0.4281; neighbours 2 Si at 1.62–1.80 Å, 1 Mg at 2.16 Å
O ×2 at 0.4866 0.6575 0.6787; neighbours 1 Si at 1.65 Å, 1 Sc at 2.10 Å, 1 Mg at 2.13 Å
O ×2 at 0.3645 0.2564 0.5059; neighbours 3 Mg at 1.91–2.15 Å, 1 Sc at 2.04 Å
O ×2 at 0.7445 0.4661 0.0102; neighbours 1 Si at 1.59 Å, 2 Mg at 1.98–2.06 Å
O ×2 at 0.4068 0.9223 0.9080; neighbours 1 Si at 1.58 Å, 1 Mg at 1.98 Å, 1 Sc at 2.16 Å
O ×2 at 0.5213 0.9377 0.2024; neighbours 2 Si at 1.63 Å, 1 Li at 2.31 Å
O ×2 at 0.1106 0.1729 0.7707; neighbours 2 Si at 1.59–1.69 Å
O ×2 at 0.2136 0.0203 0.6119; neighbours 2 Si at 1.63 Å
O ×2 at 0.5775 0.5875 0.1989; neighbours 1 Si at 1.64 Å, 3 Mg at 2.00–2.10 Å
O ×2 at 0.2725 0.2079 0.2072; neighbours 1 Si at 1.61 Å, 1 Mg at 1.89 Å, 1 Sc at 2.20 Å
O ×2 at 0.6997 0.6664 0.9533; neighbours 2 Si at 1.67–1.70 Å, 1 Sc at 2.31 Å
O ×2 at 0.4922 0.0923 0.0181; neighbours 2 Si at 1.64–1.67 Å, 1 Li at 2.14 Å
O ×2 at 0.9825 0.3353 0.9401; neighbours 1 Si at 1.61 Å, 2 Mg at 1.92–1.97 Å
O ×2 at 0.2165 0.3777 0.7034; neighbours 1 Si at 1.69 Å, 3 Mg at 2.00–2.21 Å
O ×2 at 0.9714 0.7963 0.9388; neighbours 2 Si at 1.63–1.89 Å, 1 Mg at 1.99 Å
Volume 464.4 Å³ per formula unit, formation energy -3.065 eV/atom

### Li2MgSiO4
Space group P2_1/c (No. 14), 32 atoms in the conventional cell
Cell: a = 4.969 Å, b = 10.639 Å, c = 7.948 Å, β = 128.18 °
Li ×4 at 0.8116 0.8379 0.0032; neighbours 4 O at 1.92–1.99 Å
Li ×4 at 0.9657 0.9258 0.7628; neighbours 4 O at 1.91–2.06 Å
Mg ×4 at 0.3093 0.8348 0.5005; neighbours 4 O at 1.93–1.98 Å
Si ×4 at 0.4355 0.0866 0.7490; neighbours 4 O at 1.62 Å
O ×4 at 0.7542 0.1606 0.9609; neighbours 1 Si at 1.63 Å, 1 Mg at 1.94 Å, 2 Li at 1.96–1.99 Å
O ×4 at 0.8950 0.5903 0.7530; neighbours 1 Si at 1.63 Å, 2 Li at 1.91 Å, 1 Mg at 1.93 Å
O ×4 at 0.6709 0.8408 0.4664; neighbours 1 Si at 1.64 Å, 1 Mg at 1.98 Å, 2 Li at 1.98–2.06 Å
O ×4 at 0.4565 0.4421 0.7489; neighbours 1 Si at 1.62 Å, 2 Li at 1.93–2.05 Å, 1 Mg at 1.94 Å
Volume 82.6 Å³ per formula unit, formation energy -2.952 eV/atom

### Li2MgSi5O12
Space group I4_1/acd (No. 142), 160 atoms in the conventional cell, origin choice 2
Cell: a = 11.190 Å, c = 11.273 Å
Li ×16 at 0.2500 0.8781 0.0000; neighbours 8 O at 2.15–2.36 Å
Mg ×8 at 0.5000 0.2500 0.3750; neighbours 8 O at 2.14–2.32 Å
Si ×8 at 0.0000 0.7500 0.1250; neighbours 4 O at 1.62 Å
Si ×16 at 0.2500 0.1245 0.0000; neighbours 4 O at 1.62–1.64 Å
Si ×16 at 0.2500 0.7500 0.7500; neighbours 6 O at 1.75–1.78 Å
O ×32 at 0.1007 0.2932 0.2806; neighbours 2 Si at 1.62–1.77 Å, 1 Mg at 2.14 Å, 1 Li at 2.36 Å
O ×32 at 0.2963 0.7828 0.6023; neighbours 2 Si at 1.64–1.78 Å, 1 Li at 2.20 Å, 1 Mg at 2.32 Å
O ×32 at 0.7835 0.1033 0.7940; neighbours 2 Si at 1.62–1.75 Å, 2 Li at 2.15–2.36 Å
Volume 176.4 Å³ per formula unit, formation energy -3.025 eV/atom
Same arrangement of atoms: Na2MgSi5O12

### Li2MgTi3O8
Space group P2_13 (No. 198), 56 atoms in the conventional cell
Cell: a = 8.332 Å
Li ×4 at 0.5024 0.9976 0.0024; neighbours 4 O at 1.97 Å
Li ×4 at 0.6241 0.3759 0.8759; neighbours 6 O at 2.10–2.13 Å
Mg ×4 at 0.7474 0.2474 0.2526; neighbours 4 O at 1.96 Å
Ti ×12 at 0.6202 0.1259 0.6346; neighbours 6 O at 1.85–2.06 Å
O ×12 at 0.6072 0.6274 0.8893; neighbours 2 Ti at 1.90–1.99 Å, 1 Mg at 1.96 Å, 1 Li at 2.10 Å
O ×4 at 0.6117 0.1117 0.3883; neighbours 1 Mg at 1.96 Å, 3 Ti at 2.06 Å
O ×12 at 0.6222 0.6442 0.3590; neighbours 2 Ti at 1.85–1.96 Å, 2 Li at 1.98–2.13 Å
O ×4 at 0.6387 0.8613 0.1387; neighbours 1 Li at 1.97 Å, 3 Ti at 2.01 Å
Volume 144.6 Å³ per formula unit, formation energy -3.110 eV/atom
Same arrangement of atoms: Li2ZnTi3O8, Li2CuFe3O8, Li2MnTi3O8, Li2ZnMn3O8